Crystal structures (computed, machine-learned potential, ±1.2 kcal/mol per atom)

### C4H11BClF4N
Space group P2_1/m (No. 11), 44 atoms in the conventional cell
Cell: a = 5.907 Å, b = 7.546 Å, c = 9.150 Å, β = 103.02 °
B ×2 at 0.0574 0.2500 0.7599; neighbours 4 F at 1.39–1.41 Å
H ×4 at 0.7548 0.3691 0.4155; neighbours 1 C at 1.09 Å
H ×4 at 0.1843 0.6314 0.8277; neighbours 1 C at 1.09 Å
H ×4 at 0.2963 0.4033 0.0746; neighbours 1 C at 1.09 Å
H ×2 at 0.3740 0.7500 0.9749; neighbours 1 C at 1.08 Å
H ×4 at 0.5089 0.4723 0.7848; neighbours 1 C at 1.09 Å
H ×4 at 0.2515 0.0846 0.2608; neighbours 1 C at 1.08 Å
C ×2 at 0.6492 0.2500 0.3936; neighbours 2 H at 1.09 Å, 1 N at 1.50 Å, 1 Cl at 1.76 Å
C ×4 at 0.6201 0.9118 0.8071; neighbours 3 H at 1.08 Å, 1 N at 1.49 Å
C ×2 at 0.2890 0.7500 0.8568; neighbours 3 H at 1.08 Å, 1 N at 1.50 Å
N ×2 at 0.5264 0.2500 0.2315; neighbours 4 C at 1.49 Å
Cl ×2 at 0.4513 0.2500 0.5118; neighbours 1 C at 1.76 Å
F ×2 at 0.9078 0.2500 0.8576; neighbours 1 B at 1.39 Å
F ×2 at 0.2879 0.2500 0.8448; neighbours 1 B at 1.41 Å
F ×4 at 0.0226 0.4013 0.6698; neighbours 1 B at 1.40 Å
Volume 198.7 Å³ per formula unit, formation energy -456 kcal/mol

---

### Sm2IrNi
Space group Fm-3m (No. 225), 16 atoms in the conventional cell
Cell: a = 6.867 Å
Sm ×8 at 0.7500 0.7500 0.2500; neighbours 4 Ir at 2.97 Å, 4 Ni at 2.97 Å, 18 Sm at 3.43–4.86 Å
Ni ×4 at 0.5000 0.0000 0.5000; neighbours 8 Sm at 2.97 Å
Ir ×4 at 0.5000 0.0000 0.0000; neighbours 8 Sm at 2.97 Å
Volume 81.0 Å³ per formula unit, formation energy -49 kcal/mol

---

### Mn3Fe3Te2O16
Space group P1 (No. 1), 24 atoms in the conventional cell
Cell: a = 5.842 Å, b = 5.882 Å, c = 9.062 Å, α = 91.22 °, β = 90.92 °, γ = 119.63 °
Mn ×1 at 0.3466 0.1732 0.2107; neighbours 6 O at 1.84–2.02 Å
Mn ×1 at 0.1743 0.3440 0.7114; neighbours 6 O at 1.86–2.01 Å
Mn ×1 at 0.1664 0.8361 0.7056; neighbours 6 O at 1.87–2.24 Å
Fe ×1 at 0.8426 0.1724 0.2064; neighbours 6 O at 1.92–2.14 Å
Fe ×1 at 0.8409 0.6659 0.2099; neighbours 6 O at 1.93–2.11 Å
Fe ×1 at 0.6649 0.8443 0.7097; neighbours 6 O at 1.95–2.13 Å
Te ×1 at 0.6661 0.3396 0.4872; neighbours 6 O at 1.89–1.97 Å
Te ×1 at 0.3342 0.6605 0.9874; neighbours 6 O at 1.88–1.97 Å
O ×1 at 0.8243 0.1804 0.6009; neighbours 1 Te at 1.91 Å, 1 Fe at 2.01 Å, 1 Mn at 2.01 Å
O ×1 at 0.9529 0.4771 0.3538; neighbours 1 Te at 1.92 Å, 2 Fe at 2.03 Å
O ×1 at 0.6518 0.3215 0.1056; neighbours 1 Mn at 1.84 Å, 2 Fe at 1.95–1.97 Å
O ×1 at 0.0209 0.0118 0.3010; neighbours 1 Mn at 1.87 Å, 2 Fe at 1.92 Å
O ×1 at 0.0176 0.0169 0.7999; neighbours 2 Mn at 1.87 Å, 1 Fe at 1.95 Å
O ×1 at 0.8222 0.6598 0.5974; neighbours 1 Te at 1.89 Å, 1 Mn at 1.98 Å, 1 Fe at 2.01 Å
O ×1 at 0.5086 0.0444 0.3435; neighbours 1 Mn at 1.91 Å, 1 Te at 1.96 Å, 1 Fe at 2.14 Å
O ×1 at 0.5076 0.4688 0.3415; neighbours 1 Mn at 1.89 Å, 1 Te at 1.97 Å, 1 Fe at 2.11 Å
O ×1 at 0.6544 0.8206 0.0968; neighbours 1 Te at 1.88 Å, 2 Fe at 2.01 Å
O ×1 at 0.3525 0.1929 0.5971; neighbours 1 Te at 1.90 Å, 2 Mn at 1.96–2.10 Å
O ×1 at 0.4717 0.5094 0.8413; neighbours 1 Mn at 1.89 Å, 1 Te at 1.97 Å, 1 Fe at 2.13 Å
O ×1 at 0.4662 0.9455 0.8513; neighbours 1 Te at 1.94 Å, 1 Mn at 2.00 Å, 1 Fe at 2.01 Å
O ×1 at 0.3131 0.6533 0.6086; neighbours 2 Mn at 1.86–1.89 Å, 1 Fe at 1.98 Å
O ×1 at 0.1857 0.3490 0.1007; neighbours 1 Te at 1.92 Å, 1 Mn at 1.98 Å, 1 Fe at 2.01 Å
O ×1 at 0.0361 0.4896 0.8480; neighbours 2 Mn at 1.89–2.24 Å, 1 Te at 1.94 Å
O ×1 at 0.1785 0.8230 0.0999; neighbours 1 Te at 1.90 Å, 1 Fe at 2.01 Å, 1 Mn at 2.02 Å
Volume 270.5 Å³ per formula unit, formation energy -831 kcal/mol


Crystal structures (±5 kJ/mol per atom)

V3S4
Space group P6_3/m (No. 176), 14 atoms in the conventional cell
Cell: a = 9.077 Å, c = 3.246 Å
V ×6 at 0.5128 0.8824 0.7500; neighbours 6 S at 2.32–2.49 Å, 2 V at 2.78 Å
S ×2 at 0.6667 0.3333 0.7500; neighbours 6 V at 2.44 Å
S ×6 at 0.6534 0.7065 0.7500; neighbours 4 V at 2.32–2.49 Å
Volume 115.8 Å³ per formula unit, formation energy -780 kJ/mol

HfFe2
Space group P6_3/mmc (No. 194), 24 atoms in the conventional cell
Cell: a = 4.960 Å, c = 16.156 Å
Hf ×4 at 0.0000 0.0000 0.9061; neighbours 12 Fe at 2.89 Å, 4 Hf at 3.03 Å
Hf ×4 at 0.6667 0.3333 0.1562; neighbours 12 Fe at 2.90 Å, 4 Hf at 3.03 Å
Fe ×4 at 0.6667 0.3333 0.8752; neighbours 6 Fe at 2.47 Å, 6 Hf at 2.91 Å
Fe ×6 at 0.5000 0.0000 0.0000; neighbours 6 Fe at 2.47 Å, 6 Hf at 2.90 Å
Fe ×6 at 0.8348 0.6696 0.7500; neighbours 6 Fe at 2.46–2.50 Å, 6 Hf at 2.89 Å
Volume 43.0 Å³ per formula unit, formation energy -91 kJ/mol

TiNiGe
Space group F-43m (No. 216), 12 atoms in the conventional cell
Cell: a = 5.839 Å
Ti ×4 at 0.7500 0.7500 0.7500; neighbours 4 Ni at 2.53 Å, 4 Ge at 2.53 Å
Ni ×4 at 0.5000 0.0000 0.5000; neighbours 4 Ti at 2.53 Å, 6 Ge at 2.92 Å
Ge ×4 at 0.5000 0.5000 0.5000; neighbours 4 Ti at 2.53 Å, 6 Ni at 2.92 Å
Volume 49.8 Å³ per formula unit, formation energy 11 kJ/mol

Er2Ni3B6
Space group Cmmm (No. 65), 22 atoms in the conventional cell
Cell: a = 7.636 Å, b = 8.637 Å, c = 3.435 Å
Er ×4 at 0.5000 0.2230 0.0000; neighbours 12 B at 2.71 Å, 6 Ni at 2.85–2.95 Å, 5 Er at 3.44–3.85 Å
Ni ×4 at 0.7751 0.0000 0.0000; neighbours 6 B at 2.11–2.16 Å, 2 Ni at 2.43 Å, 4 Er at 2.85–2.95 Å
Ni ×2 at 0.0000 0.0000 0.5000; neighbours 4 B at 2.22 Å, 4 Ni at 2.43 Å, 4 Er at 2.95 Å
B ×4 at 0.3865 0.0000 0.5000; neighbours 3 B at 1.73 Å, 2 Ni at 2.11 Å, 4 Er at 2.72 Å
B ×8 at 0.2353 0.1507 0.5000; neighbours 2 B at 1.73 Å, 3 Ni at 2.16–2.22 Å, 4 Er at 2.71 Å
Volume 113.3 Å³ per formula unit, formation energy -645 kJ/mol